## Relaxed crystal structures (calculated, ±1.2 kcal/mol per atom)

### InRe2C10ClO10
Space group P2_1/c (No. 14), 192 atoms in the conventional cell
Cell: a = 10.474 Å, b = 12.657 Å, c = 25.707 Å, β = 107.00 °
In ×4 at 0.1854 0.2145 0.6092; neighbours 2 Cl at 2.61 Å
In ×4 at 0.2603 0.1998 0.7666; neighbours 2 Cl at 2.61 Å
Re ×4 at 0.6040 0.8363 0.4322; neighbours 5 C at 1.96–2.00 Å
Re ×4 at 0.0599 0.2590 0.8133; neighbours 5 C at 1.96–2.00 Å
Re ×4 at 0.0718 0.7137 0.4430; neighbours 5 C at 1.97–2.00 Å
Re ×4 at 0.5168 0.3674 0.3262; neighbours 5 C at 1.96–2.01 Å
C ×4 at 0.9584 0.3464 0.7498; neighbours 1 O at 1.14 Å, 1 Re at 2.00 Å
C ×4 at 0.3755 0.4824 0.0941; neighbours 1 O at 1.14 Å, 1 Re at 2.00 Å
C ×4 at 0.0472 0.8652 0.2236; neighbours 1 O at 1.14 Å, 1 Re at 2.00 Å
C ×4 at 0.6080 0.8165 0.9525; neighbours 1 O at 1.14 Å, 1 Re at 2.00 Å
C ×4 at 0.2524 0.8387 0.9798; neighbours 1 O at 1.14 Å, 1 Re at 1.97 Å
C ×4 at 0.9036 0.1527 0.5136; neighbours 1 O at 1.14 Å, 1 Re at 2.00 Å
C ×4 at 0.5925 0.2591 0.7984; neighbours 1 O at 1.14 Å, 1 Re at 2.01 Å
C ×4 at 0.9407 0.2923 0.8574; neighbours 1 O at 1.14 Å, 1 Re at 1.96 Å
C ×4 at 0.4229 0.0102 0.8473; neighbours 1 O at 1.14 Å, 1 Re at 1.99 Å
C ×4 at 0.3121 0.9156 0.1251; neighbours 1 O at 1.15 Å, 1 Re at 1.96 Å
C ×4 at 0.1702 0.3319 0.3727; neighbours 1 O at 1.14 Å, 1 Re at 1.99 Å
C ×4 at 0.8725 0.2886 0.1151; neighbours 1 O at 1.14 Å, 1 Re at 2.00 Å
C ×4 at 0.5219 0.1994 0.6406; neighbours 1 O at 1.14 Å, 1 Re at 2.00 Å
C ×4 at 0.5392 0.3780 0.0373; neighbours 1 O at 1.15 Å, 1 Re at 1.96 Å
C ×4 at 0.0141 0.1460 0.0059; neighbours 1 O at 1.14 Å, 1 Re at 1.99 Å
C ×4 at 0.9772 0.0881 0.1055; neighbours 1 O at 1.14 Å, 1 Re at 1.99 Å
C ×4 at 0.5266 0.0541 0.7597; neighbours 1 O at 1.14 Å, 1 Re at 2.01 Å
C ×4 at 0.5194 0.7781 0.1162; neighbours 1 O at 1.14 Å, 1 Re at 1.99 Å
C ×4 at 0.2520 0.3622 0.9989; neighbours 1 O at 1.14 Å, 1 Re at 1.99 Å
C ×4 at 0.1835 0.3804 0.8408; neighbours 1 O at 1.14 Å, 1 Re at 2.00 Å
Cl ×4 at 0.1696 0.4243 0.1825; neighbours 2 In at 2.62 Å
Cl ×4 at 0.2833 0.1641 0.1934; neighbours 2 In at 2.61 Å
O ×4 at 0.0677 0.1078 0.9778; neighbours 1 C at 1.14 Å
O ×4 at 0.6368 0.3297 0.7824; neighbours 1 C at 1.14 Å
O ×4 at 0.7843 0.0561 0.9059; neighbours 1 C at 1.15 Å
O ×4 at 0.3631 0.5652 0.1092; neighbours 1 C at 1.14 Å
O ×4 at 0.4058 0.7208 0.8183; neighbours 1 C at 1.14 Å
O ×4 at 0.7634 0.6172 0.5934; neighbours 1 C at 1.14 Å
O ×4 at 0.2568 0.4481 0.8561; neighbours 1 C at 1.14 Å
O ×4 at 0.8412 0.1695 0.6487; neighbours 1 C at 1.14 Å
O ×4 at 0.8968 0.3950 0.7139; neighbours 1 C at 1.14 Å
O ×4 at 0.5436 0.7742 0.5841; neighbours 1 C at 1.14 Å
O ×4 at 0.1103 0.5658 0.7456; neighbours 1 C at 1.14 Å
O ×4 at 0.6418 0.1317 0.9995; neighbours 1 C at 1.14 Å
O ×4 at 0.6294 0.0603 0.1401; neighbours 1 C at 1.14 Å
O ×4 at 0.4685 0.9876 0.2790; neighbours 1 C at 1.14 Å
O ×4 at 0.8907 0.0761 0.4893; neighbours 1 C at 1.14 Å
O ×4 at 0.3862 0.4040 0.5366; neighbours 1 C at 1.14 Å
O ×4 at 0.1250 0.8075 0.6148; neighbours 1 C at 1.14 Å
O ×4 at 0.1673 0.3732 0.9595; neighbours 1 C at 1.14 Å
O ×4 at 0.3773 0.5950 0.9802; neighbours 1 C at 1.15 Å
O ×4 at 0.0068 0.0168 0.1334; neighbours 1 C at 1.14 Å
Volume 407.4 Å³ per formula unit, formation energy -449 kcal/mol

### MgTi6H4O14
Space group P1 (No. 1), 25 atoms in the conventional cell
Cell: a = 3.864 Å, b = 7.346 Å, c = 9.368 Å, α = 83.43 °, β = 89.82 °, γ = 88.55 °
Mg ×1 at 0.2820 0.2664 0.9310; neighbours 5 O at 1.98–2.15 Å
Ti ×1 at 0.2691 0.5458 0.2144; neighbours 6 O at 1.71–2.30 Å
Ti ×1 at 0.7716 0.4962 0.7723; neighbours 6 O at 1.91–2.19 Å, 2 Ti at 2.82 Å
Ti ×1 at 0.2576 0.6642 0.5160; neighbours 6 O at 1.78–2.52 Å
Ti ×1 at 0.7691 0.3335 0.4594; neighbours 6 O at 1.72–2.21 Å, 1 Ti at 2.86 Å
Ti ×1 at 0.2586 0.7585 0.8296; neighbours 6 O at 1.88–2.10 Å, 2 Ti at 2.82 Å
Ti ×1 at 0.7779 0.2275 0.1753; neighbours 6 O at 1.95–2.22 Å, 1 Ti at 2.86 Å
H ×1 at 0.9435 0.0300 0.8719; neighbours 1 O at 0.97 Å
H ×1 at 0.9250 0.1382 0.6782; neighbours 1 O at 0.97 Å
H ×1 at 0.9796 0.9161 0.0686; neighbours 1 O at 0.97 Å
H ×1 at 0.9283 0.8882 0.2336; neighbours 1 O at 0.98 Å
O ×1 at 0.2572 0.6517 0.0421; neighbours 2 Ti at 1.71–2.05 Å
O ×1 at 0.7757 0.3273 0.9426; neighbours 2 Ti at 1.91–2.22 Å, 2 Mg at 1.98–2.00 Å
O ×1 at 0.2439 0.7472 0.3297; neighbours 2 Ti at 1.78–1.93 Å
O ×1 at 0.7845 0.2494 0.6613; neighbours 1 H at 0.97 Å, 2 Ti at 1.92–2.19 Å
O ×1 at 0.2469 0.8408 0.6323; neighbours 2 Ti at 1.79–1.88 Å
O ×1 at 0.7941 0.1322 0.3824; neighbours 2 Ti at 1.72–1.99 Å
O ×1 at 0.1904 0.0149 0.8877; neighbours 1 H at 0.97 Å, 1 Mg at 1.98 Å, 1 Ti at 2.03 Å
O ×1 at 0.8347 0.9555 0.1448; neighbours 2 H at 0.97 Å, 1 Ti at 2.06 Å
O ×1 at 0.2825 0.2797 0.1503; neighbours 3 Ti at 1.95–2.11 Å, 1 Mg at 2.07 Å
O ×1 at 0.7569 0.7421 0.8409; neighbours 3 Ti at 1.93–1.98 Å
O ×1 at 0.2723 0.4060 0.4466; neighbours 4 Ti at 1.98–2.30 Å
O ×1 at 0.7612 0.5929 0.5581; neighbours 4 Ti at 2.03–2.21 Å
O ×1 at 0.2719 0.4937 0.7652; neighbours 4 Ti at 1.93–2.52 Å, 1 Mg at 2.15 Å
O ×1 at 0.7710 0.4822 0.2532; neighbours 4 Ti at 2.01–2.11 Å
Volume 264.1 Å³ per formula unit, formation energy -1515 kcal/mol

### TmCO4
Space group P4_2/nmc (No. 137), 48 atoms in the conventional cell, origin choice 2
Cell: a = 9.342 Å, c = 7.824 Å
Tm ×8 at 0.9847 0.0153 0.7500; neighbours 8 O at 2.23–2.48 Å
C ×8 at 0.0068 0.7500 0.9129; neighbours 3 O at 1.28 Å
O ×8 at 0.7500 0.9931 0.7979; neighbours 2 Tm at 2.23 Å
O ×8 at 0.0012 0.7500 0.7495; neighbours 1 C at 1.28 Å, 2 Tm at 2.48 Å
O ×16 at 0.9910 0.1301 0.0092; neighbours 1 C at 1.28 Å, 2 Tm at 2.29–2.33 Å
Volume 85.3 Å³ per formula unit, formation energy -315 kcal/mol

### Mg3Tl
Space group Pm-3m (No. 221), 4 atoms in the conventional cell
Cell: a = 4.455 Å
Mg ×3 at 0.5000 0.5000 0.0000; neighbours 8 Mg at 3.15 Å, 4 Tl at 3.15 Å
Tl ×1 at 0.0000 0.0000 0.0000; neighbours 12 Mg at 3.15 Å
Volume 88.4 Å³ per formula unit, formation energy -7 kcal/mol


### RbAl
Space group Pm-3m (No. 221), 2 atoms in the conventional cell
Cell: a = 4.270 Å
Rb ×1 at 0.0000 0.0000 0.0000; neighbours 8 Al at 3.70 Å, 6 Rb at 4.27 Å
Al ×1 at 0.5000 0.5000 0.5000; neighbours 8 Rb at 3.70 Å
Volume 77.8 Å³ per formula unit, formation energy 30 kcal/mol
Same arrangement of atoms: SmZn, TbHg, BeTi, TmCd

### LiFe6Ge4
Space group R-3m (No. 166), 33 atoms in the conventional cell
Cell: a = 5.020 Å, c = 19.464 Å
Li ×3 at 0.6667 0.3333 0.3333; neighbours 8 Ge at 2.46–2.90 Å, 12 Fe at 3.23 Å
Fe ×18 at 0.8367 0.6734 0.5619; neighbours 6 Fe at 2.46–2.80 Å, 5 Ge at 2.48–2.54 Å, 2 Li at 3.23 Å
Ge ×6 at 0.6667 0.3333 0.4596; neighbours 1 Li at 2.46 Å, 9 Fe at 2.48–2.54 Å
Ge ×6 at 0.6667 0.3333 0.6656; neighbours 6 Fe at 2.50 Å, 3 Li at 2.90 Å
Volume 141.6 Å³ per formula unit, formation energy -34 kcal/mol

### ScIrP
Space group P-62m (No. 189), 9 atoms in the conventional cell
Cell: a = 6.337 Å, c = 3.851 Å
Sc ×3 at 0.0000 0.4180 0.5000; neighbours 5 P at 2.65–2.71 Å, 6 Ir at 2.86–3.01 Å, 6 Sc at 3.29–3.85 Å
P ×2 at 0.6667 0.3333 0.0000; neighbours 3 Ir at 2.42 Å, 6 Sc at 2.71 Å
P ×1 at 0.0000 0.0000 0.5000; neighbours 6 Ir at 2.49 Å, 3 Sc at 2.65 Å
Ir ×3 at 0.0000 0.7509 0.0000; neighbours 4 P at 2.42–2.49 Å, 2 Ir at 2.73 Å, 6 Sc at 2.86–3.01 Å
Volume 44.7 Å³ per formula unit, formation energy -84 kcal/mol
Same arrangement of atoms: ScMnGe, TiOsP, MoNiP, CeCuIn

### ZnFeP2O7
Space group P-1 (No. 2), 22 atoms in the conventional cell
Cell: a = 6.125 Å, b = 6.639 Å, c = 6.949 Å, α = 77.94 °, β = 64.62 °, γ = 79.61 °
Zn ×2 at 0.6959 0.1642 0.8771; neighbours 5 O at 1.98–2.12 Å
Fe ×2 at 0.9080 0.3085 0.1975; neighbours 5 O at 1.94–2.22 Å
P ×2 at 0.7650 0.8226 0.2451; neighbours 4 O at 1.51–1.58 Å
P ×2 at 0.3571 0.3677 0.3044; neighbours 4 O at 1.50–1.62 Å
O ×2 at 0.4054 0.2421 0.5105; neighbours 2 P at 1.58–1.62 Å
O ×2 at 0.9440 0.9652 0.2291; neighbours 1 P at 1.53 Å, 1 Zn at 2.08 Å, 1 Fe at 2.22 Å
O ×2 at 0.7218 0.4111 0.6560; neighbours 1 P at 1.50 Å, 1 Zn at 1.98 Å
O ×2 at 0.3863 0.6613 0.8737; neighbours 1 P at 1.54 Å, 1 Fe at 2.03 Å, 1 Zn at 2.12 Å
O ×2 at 0.4086 0.0693 0.8569; neighbours 1 P at 1.52 Å, 2 Zn at 2.04–2.09 Å
O ×2 at 0.0967 0.3693 0.8535; neighbours 1 P at 1.51 Å, 2 Fe at 2.09–2.15 Å
O ×2 at 0.8183 0.7435 0.7216; neighbours 1 P at 1.50 Å, 1 Fe at 1.94 Å
Volume 124.2 Å³ per formula unit, formation energy -578 kcal/mol